## Relaxed crystal structures (computed, ±3 kJ/mol per atom)

Li2NiFe3O8
Space group C2/m (No. 12), 28 atoms in the conventional cell
Cell: a = 10.014 Å, b = 5.752 Å, c = 5.875 Å, β = 125.75 °
Li ×4 at 0.2500 0.2500 0.5000; neighbours 6 O at 2.06–2.13 Å
Fe ×4 at 0.2500 0.2500 0.0000; neighbours 6 O at 2.00–2.03 Å
Fe ×2 at 0.5000 0.0000 0.0000; neighbours 6 O at 1.85–1.90 Å
Ni ×2 at 0.5000 0.5000 0.0000; neighbours 6 O at 1.88 Å
O ×4 at 0.2690 0.5000 0.7841; neighbours 1 Ni at 1.88 Å, 2 Fe at 2.00 Å, 2 Li at 2.13 Å
O ×8 at 0.5017 0.7486 0.7919; neighbours 1 Ni at 1.89 Å, 2 Fe at 1.90–2.03 Å, 1 Li at 2.06 Å
O ×4 at 0.2722 0.0000 0.7834; neighbours 3 Fe at 1.85–2.02 Å, 2 Li at 2.11 Å
Volume 137.3 Å³ per formula unit, formation energy -2102 kJ/mol

Li4Ni5FeO12
Space group C2 (No. 5), 44 atoms in the conventional cell
Cell: a = 4.934 Å, b = 8.465 Å, c = 9.798 Å, β = 98.20 °
Li ×4 at 0.3991 0.1664 0.2432; neighbours 6 O at 2.01–2.31 Å
Li ×4 at 0.3945 0.8239 0.2443; neighbours 6 O at 2.00–2.31 Å
Fe ×2 at 0.5000 0.5165 0.5000; neighbours 6 O at 1.98–2.04 Å
Ni ×2 at 0.5000 0.3298 0.0000; neighbours 6 O at 1.83–1.93 Å
Ni ×2 at 0.5000 0.8456 0.5000; neighbours 6 O at 1.87 Å
Ni ×2 at 0.5000 0.1776 0.5000; neighbours 6 O at 1.89–2.05 Å
Ni ×2 at 0.5000 0.6600 0.0000; neighbours 6 O at 1.87–2.07 Å
Ni ×2 at 0.5000 0.9977 0.0000; neighbours 6 O at 1.85–1.98 Å
O ×4 at 0.3512 0.3377 0.6032; neighbours 2 Ni at 1.88–1.90 Å, 1 Fe at 2.02 Å, 2 Li at 2.06–2.31 Å
O ×4 at 0.3260 0.1756 0.8898; neighbours 3 Ni at 1.83–2.07 Å, 2 Li at 2.01 Å
O ×4 at 0.3014 0.8197 0.8990; neighbours 3 Ni at 1.87–1.98 Å, 2 Li at 2.05–2.20 Å
O ×4 at 0.2080 0.9961 0.0999; neighbours 3 Ni at 1.85–1.93 Å, 2 Li at 2.14 Å
O ×4 at 0.3811 0.6903 0.6135; neighbours 2 Ni at 1.87–2.05 Å, 1 Fe at 1.98 Å, 2 Li at 2.00–2.12 Å
O ×4 at 0.3870 0.0110 0.6069; neighbours 2 Ni at 1.88 Å, 1 Fe at 2.04 Å, 2 Li at 2.14–2.31 Å
Volume 202.5 Å³ per formula unit, formation energy -3002 kJ/mol

Li10Ni7Fe3O20
Space group P2/m (No. 10), 40 atoms in the conventional cell
Cell: a = 5.085 Å, b = 2.812 Å, c = 23.700 Å, β = 92.04 °
Li ×2 at 0.1851 0.0000 0.6002; neighbours 6 O at 2.06–2.16 Å
Li ×1 at 0.0000 0.5000 0.5000; neighbours 6 O at 2.09–2.11 Å
Li ×2 at 0.6202 0.5000 0.2986; neighbours 6 O at 2.03–2.15 Å
Li ×2 at 0.4140 0.0000 0.1981; neighbours 6 O at 2.09–2.13 Å
Li ×2 at 0.2060 0.5000 0.0991; neighbours 6 O at 2.09–2.12 Å
Li ×1 at 0.0000 0.0000 0.0000; neighbours 6 O at 2.10–2.12 Å
Fe ×2 at 0.6804 0.5000 0.6031; neighbours 6 O at 1.96–2.05 Å
Fe ×1 at 0.5000 0.0000 0.5000; neighbours 6 O at 1.99–2.04 Å
Ni ×2 at 0.1203 0.0000 0.2973; neighbours 6 O at 1.89–2.12 Å
Ni ×2 at 0.9129 0.5000 0.1982; neighbours 6 O at 1.90–2.11 Å
Ni ×2 at 0.7061 0.0000 0.0991; neighbours 6 O at 1.90–2.11 Å
Ni ×1 at 0.5000 0.5000 0.0000; neighbours 6 O at 1.90–2.11 Å
O ×2 at 0.5332 0.0000 0.6503; neighbours 2 Fe at 1.96 Å, 3 Li at 2.03–2.10 Å, 1 Ni at 2.12 Å
O ×2 at 0.8264 0.0000 0.5526; neighbours 3 Fe at 2.01–2.04 Å, 3 Li at 2.09–2.11 Å
O ×2 at 0.0072 0.5000 0.6563; neighbours 2 Ni at 1.91 Å, 1 Fe at 2.05 Å, 3 Li at 2.14 Å
O ×2 at 0.3545 0.5000 0.5495; neighbours 3 Fe at 1.99–2.05 Å, 3 Li at 2.06–2.11 Å
O ×2 at 0.7834 0.0000 0.2433; neighbours 3 Ni at 1.90–2.10 Å, 3 Li at 2.11–2.13 Å
O ×2 at 0.2482 0.5000 0.2522; neighbours 3 Ni at 1.89–2.10 Å, 3 Li at 2.10–2.15 Å
O ×2 at 0.0437 0.0000 0.1533; neighbours 3 Ni at 1.90–2.11 Å, 3 Li at 2.09–2.13 Å
O ×2 at 0.5746 0.5000 0.1439; neighbours 3 Ni at 1.90–2.11 Å, 3 Li at 2.09–2.12 Å
O ×2 at 0.8375 0.5000 0.0544; neighbours 3 Ni at 1.90–2.11 Å, 3 Li at 2.10–2.12 Å
O ×2 at 0.3684 0.0000 0.0447; neighbours 3 Ni at 1.90–2.11 Å, 3 Li at 2.10–2.12 Å
Volume 338.7 Å³ per formula unit, formation energy -6439 kJ/mol

Li4Ni3FeO8
Space group P-1 (No. 2), 16 atoms in the conventional cell
Cell: a = 5.687 Å, b = 5.735 Å, c = 5.746 Å, α = 119.17 °, β = 91.10 °, γ = 118.87 °
Li ×1 at 0.5000 0.0000 0.5000; neighbours 6 O at 2.05–2.19 Å
Li ×1 at 0.0000 0.0000 0.5000; neighbours 6 O at 2.03–2.14 Å
Li ×1 at 0.5000 0.5000 0.5000; neighbours 6 O at 1.99–2.23 Å
Li ×1 at 0.0000 0.5000 0.5000; neighbours 6 O at 2.04–2.18 Å
Fe ×1 at 0.5000 0.0000 0.0000; neighbours 6 O at 1.99–2.03 Å
Ni ×1 at 0.5000 0.5000 0.0000; neighbours 6 O at 1.89–2.11 Å
Ni ×1 at 0.0000 0.5000 0.0000; neighbours 6 O at 1.89–2.10 Å
Ni ×1 at 0.0000 0.0000 0.0000; neighbours 6 O at 1.89–2.10 Å
O ×2 at 0.2790 0.5154 0.7655; neighbours 2 Ni at 1.89–2.10 Å, 3 Li at 1.99–2.14 Å, 1 Fe at 2.01 Å
O ×2 at 0.7443 0.4944 0.7785; neighbours 3 Ni at 1.89–2.10 Å, 3 Li at 2.05–2.18 Å
O ×2 at 0.2219 0.9602 0.2164; neighbours 2 Ni at 1.90 Å, 1 Fe at 2.03 Å, 3 Li at 2.07–2.23 Å
O ×2 at 0.2300 0.9918 0.7670; neighbours 2 Ni at 1.89–2.11 Å, 1 Fe at 1.99 Å, 3 Li at 2.03–2.19 Å
Volume 135.1 Å³ per formula unit, formation energy -2541 kJ/mol


### Li2Ni2FeO6
Space group Cmce (No. 64), 44 atoms in the conventional cell
Cell: a = 8.302 Å, b = 5.049 Å, c = 9.805 Å
Li ×8 at 0.7500 0.3809 0.2500; neighbours 4 O at 1.97–2.03 Å
Fe ×4 at 0.0000 0.5000 0.5000; neighbours 6 O at 1.89–1.91 Å
Ni ×8 at 0.8353 0.5000 0.0000; neighbours 6 O at 1.88–2.09 Å
O ×16 at 0.8315 0.3586 0.6074; neighbours 2 Ni at 1.88–2.09 Å, 1 Fe at 1.89 Å, 2 Li at 1.97–2.03 Å
O ×8 at 0.5000 0.1718 0.0970; neighbours 2 Ni at 1.88 Å, 1 Fe at 1.91 Å
Volume 102.7 Å³ per formula unit, formation energy −1523 kJ/mol

---

### Li3Ni4FeO10
Space group P2/m (No. 10), 36 atoms in the conventional cell
Cell: a = 4.989 Å, b = 2.807 Å, c = 23.721 Å, β = 93.72 °
Li ×2 at 0.8011 0.5000 0.3987; neighbours 6 O at 2.01–2.16 Å
Li ×2 at 0.5911 0.5000 0.8015; neighbours 6 O at 2.01–2.16 Å
Li ×1 at 0.0000 0.5000 0.0000; neighbours 6 O at 2.04–2.08 Å
Li ×1 at 0.5000 0.0000 0.0000; neighbours 6 O at 2.07–2.20 Å
Fe ×1 at 0.5000 0.5000 0.5000; neighbours 6 O at 1.99–2.03 Å
Fe ×1 at 0.0000 0.0000 0.5000; neighbours 6 O at 1.87 Å
Ni ×2 at 0.2910 0.5000 0.8987; neighbours 6 O at 1.93–2.11 Å
Ni ×2 at 0.1056 0.5000 0.2984; neighbours 6 O at 1.90–2.09 Å
Ni ×2 at 0.6056 0.0000 0.2983; neighbours 6 O at 1.86 Å
Ni ×2 at 0.2069 0.0000 0.0974; neighbours 6 O at 1.86–1.90 Å
O ×2 at 0.5162 0.5000 0.6581; neighbours 3 Ni at 1.87–2.09 Å, 1 Li at 2.01 Å
O ×2 at 0.3399 0.5000 0.0527; neighbours 3 Ni at 1.90–2.11 Å, 3 Li at 2.04–2.07 Å
O ×2 at 0.2723 0.5000 0.7453; neighbours 3 Ni at 1.87–2.09 Å, 1 Li at 2.01 Å
O ×2 at 0.1352 0.5000 0.4571; neighbours 3 Fe at 1.88–2.03 Å, 1 Li at 2.10 Å
O ×2 at 0.0844 0.5000 0.1405; neighbours 3 Ni at 1.86–2.04 Å, 1 Li at 2.05 Å
O ×2 at 0.5308 0.0000 0.1405; neighbours 3 Ni at 1.86–1.93 Å, 2 Li at 2.08 Å
O ×2 at 0.3237 0.0000 0.5444; neighbours 3 Fe at 1.87–1.99 Å, 2 Li at 2.07 Å
O ×2 at 0.2694 0.0000 0.2591; neighbours 3 Ni at 1.86–1.90 Å, 2 Li at 2.16 Å
O ×2 at 0.1325 0.0000 0.9436; neighbours 3 Ni at 1.90–1.96 Å, 3 Li at 2.08–2.20 Å
O ×2 at 0.0585 0.0000 0.6623; neighbours 3 Ni at 1.86–1.90 Å, 2 Li at 2.16 Å
Volume 165.8 Å³ per formula unit, formation energy −2416 kJ/mol

---

### Li3Ni5Fe2O12
Space group P1 (No. 1), 66 atoms in the conventional cell
Cell: a = 4.962 Å, b = 4.965 Å, c = 28.419 Å, α = 89.92 °, β = 89.50 °, γ = 60.06 °
Li: neighbours 6 O at 1.98–2.42 Å
Fe: neighbours 6 O at 1.83–2.10 Å
Ni: neighbours 6 O at 1.84–2.15 Å
O: neighbours 2 to 3 Ni at 1.84–2.15 Å, 1 Fe at 1.83–2.10 Å, 1 to 2 Li at 1.98–2.42 Å
Volume 202.2 Å³ per formula unit, formation energy −2983 kJ/mol

---

### Li2NiFe3O8
Space group C2/m (No. 12), 28 atoms in the conventional cell
Cell: a = 9.872 Å, b = 5.680 Å, c = 5.712 Å, β = 125.28 °
Li ×4 at 0.6257 0.5000 0.3804; neighbours 4 O at 1.90–1.94 Å
Fe ×4 at 0.7500 0.7500 0.0000; neighbours 6 O at 1.91 Å
Fe ×2 at 0.0000 0.5000 0.0000; neighbours 6 O at 1.93 Å
Ni ×2 at 0.5000 0.0000 0.5000; neighbours 6 O at 1.90 Å
O ×4 at 0.7608 0.5000 0.7882; neighbours 1 Li at 1.90 Å, 3 Fe at 1.91–1.93 Å
O ×4 at 0.2637 0.0000 0.2394; neighbours 1 Ni at 1.91 Å, 2 Fe at 1.92 Å, 1 Li at 1.94 Å
O ×8 at 0.4864 0.2246 0.2400; neighbours 1 Ni at 1.90 Å, 2 Fe at 1.91–1.93 Å, 1 Li at 1.93 Å
Volume 130.7 Å³ per formula unit, formation energy −2101 kJ/mol